## Crystal structure (computed, from a machine-learned potential, ±0.03 eV/atom)

### KNaLaTaO5
Space group P4/nmm (No. 129), 18 atoms in the conventional cell, origin choice 2
Cell: a = 5.780 Å, c = 8.245 Å
K ×2 at 0.7500 0.2500 0.0000; neighbours 12 O at 2.90–3.37 Å
Na ×2 at 0.7500 0.7500 0.2405; neighbours 5 O at 2.24–2.32 Å
La ×2 at 0.7500 0.2500 0.5000; neighbours 8 O at 2.51 Å
Ta ×2 at 0.2500 0.2500 0.2542; neighbours 5 O at 1.84–1.96 Å
O ×2 at 0.2500 0.2500 0.0317; neighbours 1 Ta at 1.84 Å, 1 Na at 2.24 Å, 4 K at 2.90 Å
O ×8 at 0.0214 0.0214 0.3242; neighbours 1 Ta at 1.96 Å, 1 Na at 2.32 Å, 2 La at 2.51 Å, 2 K at 3.37 Å
Volume 137.7 Å³ per formula unit, formation energy -3.018 eV/atom
Same arrangement of atoms: KNaNdNbO5, KNaSmNbO5, KNaPrTaO5, KNaLaNbO5